Crystal structures (computed, ±1.2 kcal/mol per atom)

NdEuTi4O12
Space group Amm2 (No. 38), 36 atoms in the conventional cell
Cell: a = 7.521 Å, b = 7.773 Å, c = 7.648 Å
Nd ×2 at 0.5000 0.0000 0.0326
Eu ×2 at 0.0000 0.0000 0.4892
Ti ×8 at 0.2493 0.7686 0.7591
O ×8 at 0.2398 0.2109 0.4917
O ×4 at 0.3004 0.0000 0.7960
O ×4 at 0.2113 0.0000 0.2258
O ×4 at 0.5000 0.2130 0.2315
O ×4 at 0.0000 0.8030 0.7335
Volume 223.6 Å³ per formula unit, formation energy -1248 kcal/mol

Nb5GaSn2
Space group I4/mcm (No. 140), 32 atoms in the conventional cell
Cell: a = 10.600 Å, c = 5.154 Å
Nb ×4 at 0.5000 0.0000 0.2500
Nb ×16 at 0.4281 0.7185 0.5000
Ga ×4 at 0.0000 0.0000 0.7500
Sn ×8 at 0.3319 0.1681 0.5000
Volume 144.8 Å³ per formula unit, formation energy -67 kcal/mol

Fe4C14O13
Space group P2_1/c (No. 14), 124 atoms in the conventional cell
Cell: a = 8.796 Å, b = 21.998 Å, c = 12.789 Å, β = 131.90 °
Fe ×4 at 0.2182 0.1582 0.2702
Fe ×4 at 0.1476 0.6267 0.3403
Fe ×4 at 0.8722 0.3292 0.4801
Fe ×4 at 0.0870 0.4631 0.7121
C ×4 at 0.8209 0.2470 0.4738
C ×4 at 0.5669 0.8707 0.5584
C ×4 at 0.7887 0.5122 0.1079
C ×4 at 0.2873 0.8050 0.8705
C ×4 at 0.6226 0.4127 0.5185
C ×4 at 0.8927 0.6763 0.1501
C ×4 at 0.3418 0.3571 0.7036
C ×4 at 0.1500 0.9145 0.7188
C ×4 at 0.3479 0.6532 0.6663
C ×4 at 0.7309 0.9925 0.8002
C ×4 at 0.9311 0.9814 0.1270
C ×4 at 0.9982 0.3940 0.6037
C ×4 at 0.0180 0.6688 0.6010
C ×4 at 0.2530 0.2389 0.2683
O ×4 at 0.2168 0.8032 0.5342
O ×4 at 0.5748 0.3846 0.0534
O ×4 at 0.9183 0.5899 0.8499
O ×4 at 0.2910 0.5033 0.0029
O ×4 at 0.3769 0.7373 0.3874
O ×4 at 0.5755 0.8664 0.8354
O ×4 at 0.8845 0.8024 0.5635
O ×4 at 0.5247 0.5619 0.5663
O ×4 at 0.3813 0.9894 0.1914
O ×4 at 0.7991 0.9104 0.3672
O ×4 at 0.8309 0.4409 0.8486
O ×4 at 0.0391 0.1669 0.8414
O ×4 at 0.7106 0.7105 0.7236
Volume 460.4 Å³ per formula unit, formation energy -214 kcal/mol